Crystal structure (calculated, from a machine-learned potential, ±0.7 kcal/mol per atom)

Cu3YO6
Space group P-1 (No. 2), 10 atoms in the conventional cell
Cell: a = 4.080 Å, b = 5.831 Å, c = 6.016 Å, α = 64.15 °, β = 78.72 °, γ = 76.58 °
Y ×1; neighbours 8 O at 2.26–2.50 Å
Cu ×1; neighbours 4 O at 1.80–1.83 Å
Cu ×2; neighbours 4 O at 1.80–1.85 Å
O ×2; neighbours 2 Cu at 1.80 Å, 1 Y at 2.41 Å
O ×2; neighbours 2 Cu at 1.83–1.85 Å, 2 Y at 2.45–2.50 Å
O ×2; neighbours 2 Cu at 1.80–1.83 Å, 1 Y at 2.26 Å
Volume 124.6 Å³ per formula unit, formation energy −304 kcal/mol